Crystal structures (computed, ±5 kJ/mol per atom)

BaCu3V2H2O10
Space group P-1 (No. 2), 18 atoms in the conventional cell
Cell: a = 5.825 Å, b = 5.929 Å, c = 7.631 Å, α = 67.96 °, β = 88.53 °, γ = 60.95 °
Ba ×1 at 0.5000 0.5000 0.5000; neighbours 12 O at 2.71–3.52 Å
V ×2 at 0.1102 0.3016 0.2687; neighbours 4 O at 1.67–1.79 Å
Cu ×1 at 0.0000 0.0000 0.0000; neighbours 6 O at 1.89–2.35 Å
Cu ×1 at 0.5000 0.0000 0.0000; neighbours 6 O at 1.90–2.37 Å
Cu ×1 at 0.5000 0.5000 0.0000; neighbours 6 O at 1.91–2.31 Å
H ×2 at 0.7394 0.0075 0.2654; neighbours 1 O at 1.00 Å
O ×2 at 0.7004 0.0944 0.1220; neighbours 1 H at 1.00 Å, 3 Cu at 1.89–1.91 Å
O ×2 at 0.2280 0.0390 0.1743; neighbours 1 V at 1.79 Å, 2 Cu at 2.02–2.05 Å, 1 Ba at 2.87 Å
O ×2 at 0.2547 0.5100 0.1903; neighbours 1 V at 1.74 Å, 2 Cu at 2.01–2.35 Å, 1 Ba at 2.76 Å
O ×2 at 0.7727 0.5125 0.2067; neighbours 1 V at 1.69 Å, 2 Cu at 2.31–2.37 Å, 1 Ba at 2.71 Å
O ×2 at 0.8065 0.8626 0.4912; neighbours 1 V at 1.67 Å, 3 Ba at 3.33–3.52 Å
Volume 209.5 Å³ per formula unit, formation energy -3219 kJ/mol

---

Ba2Cu2HgNdO7
Space group P4/mmm (No. 123), 13 atoms in the conventional cell
Cell: a = 3.866 Å, c = 12.502 Å
Ba ×2 at 0.5000 0.5000 0.2036; neighbours 9 O at 2.55–2.94 Å
Nd ×1 at 0.5000 0.5000 0.5000; neighbours 8 O at 2.44 Å
Cu ×2 at 0.0000 0.0000 0.3631; neighbours 4 O at 1.95 Å
Hg ×1 at 0.0000 0.0000 0.0000; neighbours 6 O at 2.06–2.73 Å
O ×2 at 0.0000 0.0000 0.1646; neighbours 1 Hg at 2.06 Å, 4 Ba at 2.78 Å
O ×4 at 0.0000 0.5000 0.3808; neighbours 2 Cu at 1.95 Å, 2 Nd at 2.44 Å, 2 Ba at 2.94 Å
O ×1 at 0.5000 0.5000 0.0000; neighbours 2 Ba at 2.55 Å, 4 Hg at 2.73 Å
Volume 186.8 Å³ per formula unit, formation energy -2494 kJ/mol
Same arrangement of atoms: Ba2Cu2HgGdO7, Ba2Cu2HgYO7

---

Ba2CuHgO4
Space group P4/mmm (No. 123), 8 atoms in the conventional cell
Cell: a = 3.878 Å, c = 9.550 Å
Ba ×2 at 0.0000 0.0000 0.6952; neighbours 8 O at 2.69–2.90 Å
Cu ×1 at 0.5000 0.5000 0.5000; neighbours 4 O at 1.94 Å
Hg ×1 at 0.5000 0.5000 0.0000; neighbours 2 O at 1.96 Å
O ×2 at 0.5000 0.5000 0.7943; neighbours 1 Hg at 1.96 Å, 4 Ba at 2.90 Å
O ×2 at 0.5000 0.0000 0.5000; neighbours 2 Cu at 1.94 Å, 4 Ba at 2.69 Å
Volume 143.7 Å³ per formula unit, formation energy -1457 kJ/mol

---

Ba2Cu2HgO6
Space group P4/mmm (No. 123), 11 atoms in the conventional cell
Cell: a = 3.681 Å, c = 13.459 Å
Ba ×2 at 0.5000 0.5000 0.2229; neighbours 8 O at 2.65–2.80 Å
Cu ×2 at 0.0000 0.0000 0.3913; neighbours 4 O at 1.88 Å
Hg ×1 at 0.0000 0.0000 0.0000; neighbours 2 O at 1.96 Å
O ×2 at 0.0000 0.0000 0.8542; neighbours 1 Hg at 1.96 Å, 4 Ba at 2.80 Å
O ×4 at 0.5000 0.0000 0.6358; neighbours 2 Cu at 1.88 Å, 2 Ba at 2.65 Å
Volume 182.4 Å³ per formula unit, formation energy -1371 kJ/mol

---

Tl2Ba3SrCu2HgO10
Space group I4mm (No. 107), 38 atoms in the conventional cell
Cell: a = 3.832 Å, c = 42.104 Å
Ba ×2 at 0.5000 0.5000 0.1582; neighbours 9 O at 2.70–3.03 Å
Ba ×2 at 0.0000 0.0000 0.4291; neighbours 8 O at 2.70–2.88 Å
Ba ×2 at 0.5000 0.5000 0.0685; neighbours 8 O at 2.68–2.88 Å
Sr ×2 at 0.0000 0.0000 0.3440; neighbours 9 O at 2.55–2.94 Å
Tl ×2 at 0.5000 0.5000 0.2785; neighbours 6 O at 1.98–2.72 Å
Tl ×2 at 0.0000 0.0000 0.2257; neighbours 6 O at 1.98–2.72 Å
Cu ×2 at 0.5000 0.5000 0.3834; neighbours 5 O at 1.92–2.44 Å
Cu ×2 at 0.0000 0.0000 0.1133; neighbours 4 O at 1.92 Å
Hg ×2 at 0.5000 0.5000 0.4988; neighbours 2 O at 1.96 Å
O ×2 at 0.0000 0.0000 0.2741; neighbours 5 Tl at 2.04–2.72 Å, 1 Sr at 2.94 Å
O ×2 at 0.5000 0.5000 0.2303; neighbours 5 Tl at 2.03–2.72 Å, 1 Ba at 3.03 Å
O ×2 at 0.5000 0.5000 0.4521; neighbours 1 Hg at 1.97 Å, 4 Ba at 2.88 Å
O ×2 at 0.0000 0.0000 0.0454; neighbours 1 Hg at 1.96 Å, 4 Ba at 2.88 Å
O ×4 at 0.5000 0.0000 0.3840; neighbours 2 Cu at 1.92 Å, 2 Sr at 2.55 Å, 2 Ba at 2.70 Å
O ×4 at 0.0000 0.5000 0.1131; neighbours 2 Cu at 1.92 Å, 4 Ba at 2.68–2.70 Å
O ×2 at 0.5000 0.5000 0.3255; neighbours 1 Tl at 1.98 Å, 1 Cu at 2.44 Å, 4 Sr at 2.82 Å
O ×2 at 0.0000 0.0000 0.1787; neighbours 1 Tl at 1.98 Å, 4 Ba at 2.84 Å
Volume 309.1 Å³ per formula unit, formation energy -3225 kJ/mol

---

Tl2Ba4Cu2HgO10
Space group I4/mmm (No. 139), 38 atoms in the conventional cell
Cell: a = 3.858 Å, c = 42.473 Å
Ba ×4 at 0.5000 0.5000 0.8429; neighbours 9 O at 2.70–3.04 Å
Ba ×4 at 0.0000 0.0000 0.5687; neighbours 8 O at 2.69–2.89 Å
Tl ×4 at 0.5000 0.5000 0.7238; neighbours 6 O at 1.97–2.74 Å
Cu ×4 at 0.5000 0.5000 0.6129; neighbours 4 O at 1.93 Å
Hg ×2 at 0.0000 0.0000 0.0000; neighbours 2 O at 1.96 Å
O ×8 at 0.0000 0.5000 0.8873; neighbours 2 Cu at 1.93 Å, 4 Ba at 2.69 Å
O ×4 at 0.0000 0.0000 0.9538; neighbours 1 Hg at 1.96 Å, 4 Ba at 2.89 Å
O ×4 at 0.0000 0.0000 0.7286; neighbours 5 Tl at 2.02–2.74 Å, 1 Ba at 3.04 Å
O ×4 at 0.0000 0.0000 0.8227; neighbours 1 Tl at 1.97 Å, 4 Ba at 2.86 Å
Volume 316.1 Å³ per formula unit, formation energy -3215 kJ/mol